Crystal structures of Co5P8O28 (computed, ±6 kcal/mol)

a) P1, 494.3 Å³ per formula unit, relative energy 41.2 kcal/mol
   Co: 4 to 6 O at 1.78–2.21 Å
   P: 4 O at 1.45–1.62 Å
   O: 1 to 2 P at 1.45–1.62 Å, 0 to 2 Co at 1.78–2.21 Å
b) P-1, 524.0 Å³ per formula unit, relative energy 0.0 kcal/mol
   Co: 5 to 6 O at 1.82–2.26 Å
   P: 4 O at 1.48–1.61 Å
   O: 1 to 2 P at 1.48–1.61 Å, 0 to 2 Co at 1.82–2.26 Å

* * *

Crystal structures of Co7O12 (±3 kcal/mol)

1) P1, 186.9 Å³ per formula unit, energy above the lowest 0.0 kcal/mol
   Co: 5 to 6 O at 1.79–2.14 Å
   O: 3 to 4 Co at 1.79–2.14 Å

2) C2, 184.9 Å³ per formula unit, energy above the lowest 0.7 kcal/mol
   Co: 6 O at 1.83–2.29 Å
   O: 3 to 4 Co at 1.83–2.29 Å

* * *

Crystal structures of Co7Sb2O12

1) C2/m, 235.8 Å³ per formula unit, relative energy 12.4 kcal/mol; a = 10.458 Å, b = 5.961 Å, c = 15.133 Å, β = 90.2 °
   Co: 4 to 6 O at 1.87–2.22 Å
   Sb: 6 O at 1.92–2.12 Å
   O: 2 to 4 Co at 1.87–2.22 Å, 0 to 2 Sb at 1.92–2.12 Å
2) C2/c, 235.1 Å³ per formula unit, relative energy 0.0 kcal/mol; a = 8.561 Å, b = 8.626 Å, c = 13.330 Å, β = 107.2 °
   Co: 4 to 6 O at 1.92–2.19 Å
   Sb: 6 O at 1.95–2.05 Å
   O: 2 to 4 Co at 1.92–2.19 Å, 0 to 2 Sb at 1.95–2.05 Å
3) C2, 235.3 Å³ per formula unit, relative energy 1.8 kcal/mol; a = 10.403 Å, b = 6.068 Å, c = 14.907 Å, β = 90.2 °
   Co: 4 to 6 O at 1.91–2.18 Å
   Sb: 6 O at 1.95–2.06 Å
   O: 0 to 2 Sb at 1.95–2.06 Å, 2 to 4 Co at 1.91–2.18 Å

* * *

Crystal structures of CoAl2Cl8 (±1.7 kcal/mol)

A) C2/c, 279.8 Å³ per formula unit, relative energy 1.1 kcal/mol; a = 12.906 Å, b = 7.556 Å, c = 11.492 Å, β = 92.8 °
   Al (0.415, 0.249, 0.444): 4 Cl at 2.08–2.17 Å
   Co (0.500, 0.493, 0.750): 6 Cl at 2.45–2.47 Å
   Cl (0.153, 0.987, 0.132): 1 Al at 2.17 Å, 1 Co at 2.45 Å
   Cl (0.338, 0.019, 0.389): 1 Al at 2.08 Å
   Cl (0.430, 0.273, 0.118): 1 Al at 2.16 Å, 1 Co at 2.47 Å
   Cl (0.418, 0.255, 0.632): 1 Al at 2.16 Å, 1 Co at 2.46 Å

B) C2/c, 274.5 Å³ per formula unit, relative energy 0.0 kcal/mol; a = 16.716 Å, b = 7.597 Å, c = 11.494 Å, β = 131.2 °
   Al (0.088, 0.251, 0.035): 4 Cl at 2.08–2.17 Å
   Co (0.000, 0.006, 0.250): 6 Cl at 2.44–2.47 Å
   Cl (0.163, 0.483, 0.052): 1 Al at 2.08 Å
   Cl (0.157, 0.015, 0.025): 1 Al at 2.17 Å, 1 Co at 2.44 Å
   Cl (0.087, 0.241, 0.221): 1 Al at 2.16 Å, 1 Co at 2.46 Å
   Cl (0.929, 0.226, 0.812): 1 Al at 2.17 Å, 1 Co at 2.47 Å

* * *

Crystal structures of CoAl2O4 (±7 meV/atom)

1) R3m, 65.8 Å³ per formula unit, energy above the lowest 10 meV/atom; a = 5.708 Å, c = 56.012 Å
   Al: 4 to 6 O at 1.80–2.03 Å
   Co: 4 to 6 O at 1.92–2.11 Å
   O: 2 to 4 Al at 1.80–2.03 Å, 0 to 2 Co at 1.92–2.11 Å

2) R3m, 65.9 Å³ per formula unit, energy above the lowest 21 meV/atom; a = 5.704 Å, c = 70.130 Å
   Al: 4 to 6 O at 1.80–2.04 Å
   Co: 4 to 6 O at 1.92–2.10 Å
   O: 2 to 4 Al at 1.80–2.04 Å, 0 to 2 Co at 1.92–2.10 Å

3) P3m1, 65.8 Å³ per formula unit, energy above the lowest 17 meV/atom; a = 5.704 Å, c = 28.041 Å
   Al: 4 to 6 O at 1.80–2.04 Å
   Co: 4 to 6 O at 1.92–2.10 Å
   O: 2 to 4 Al at 1.80–2.04 Å, 0 to 2 Co at 1.92–2.10 Å

4) Fd-3m, 65.8 Å³ per formula unit, energy above the lowest 0 meV/atom; a = 8.075 Å
   Al: 6 O at 1.91 Å
   Co: 4 O at 1.95 Å
   O: 3 Al at 1.91 Å, 1 Co at 1.95 Å

* * *

Crystal structures of CoAlN2 (±0.6 kcal/mol)

A) Pna2_1, 42.4 Å³ per formula unit, energy above the lowest 0.1 kcal/mol; a = 5.410 Å, b = 6.270 Å, c = 4.996 Å
   Al (0.585, 0.875, 0.002): 4 N at 1.87–1.89 Å
   Co (0.582, 0.375, 0.001): 4 N at 1.92 Å
   N (0.581, 0.880, 0.381): 2 Al at 1.88 Å, 2 Co at 1.92 Å
   N (0.586, 0.369, 0.386): 2 Al at 1.87 Å, 2 Co at 1.93 Å

B) I-42d, 42.0 Å³ per formula unit, energy above the lowest 0.0 kcal/mol; a = 4.385 Å, c = 8.743 Å
   Al (0.000, 0.500, 0.750): 4 N at 1.88 Å
   Co (0.500, 0.000, 0.750): 4 N at 1.91 Å
   N (0.757, 0.250, 0.625): 2 Al at 1.88 Å, 2 Co at 1.91 Å